Crystal structures (computed, ±3 kJ/mol per atom)

### LiCuP3O9
Space group P2_12_12_1 (No. 19), 56 atoms in the conventional cell
Cell: a = 8.174 Å, b = 8.570 Å, c = 8.656 Å
Li ×4 at 0.8792 0.5858 0.8892; neighbours 6 O at 2.06–2.17 Å
Cu ×4 at 0.9032 0.3622 0.6162; neighbours 6 O at 1.95–2.40 Å
P ×4 at 0.5671 0.4404 0.7666; neighbours 4 O at 1.48–1.60 Å
P ×4 at 0.7229 0.9271 0.9363; neighbours 4 O at 1.49–1.58 Å
P ×4 at 0.9542 0.1866 0.9492; neighbours 4 O at 1.47–1.61 Å
O ×4 at 0.4699 0.7987 0.6182; neighbours 2 P at 1.59 Å
O ×4 at 0.6115 0.9781 0.7959; neighbours 2 P at 1.58 Å
O ×4 at 0.7900 0.0916 0.9889; neighbours 2 P at 1.58–1.61 Å
O ×4 at 0.8340 0.6189 0.1343; neighbours 1 P at 1.49 Å, 1 Cu at 1.95 Å, 1 Li at 2.17 Å
O ×4 at 0.3606 0.6718 0.1195; neighbours 1 P at 1.49 Å, 1 Cu at 1.95 Å, 1 Li at 2.08 Å
O ×4 at 0.5609 0.4135 0.1508; neighbours 1 P at 1.50 Å, 1 Cu at 1.97 Å, 1 Li at 2.12 Å
O ×4 at 0.5881 0.6565 0.3925; neighbours 1 P at 1.47 Å, 1 Li at 2.09 Å, 1 Cu at 2.40 Å
O ×4 at 0.6276 0.5752 0.8566; neighbours 1 P at 1.48 Å, 1 Li at 2.08 Å, 1 Cu at 2.32 Å
O ×4 at 0.6194 0.8621 0.0629; neighbours 1 P at 1.49 Å, 1 Cu at 1.99 Å, 1 Li at 2.06 Å
Volume 151.6 Å³ per formula unit, formation energy -3106 kJ/mol

---

### LiCuRu2P4O14
Space group P1 (No. 1), 22 atoms in the conventional cell
Cell: a = 4.802 Å, b = 6.790 Å, c = 8.169 Å, α = 92.63 °, β = 91.22 °, γ = 108.70 °
Li ×1 at 0.4434 0.5265 0.0536; neighbours 5 O at 1.94–2.17 Å
Cu ×1 at 0.0066 0.9998 0.5088; neighbours 2 O at 1.99 Å
P ×1 at 0.3810 0.7600 0.8022; neighbours 4 O at 1.51–1.62 Å
P ×1 at 0.6094 0.2391 0.1994; neighbours 4 O at 1.50–1.63 Å
P ×1 at 0.0504 0.6580 0.2713; neighbours 4 O at 1.49–1.60 Å
P ×1 at 0.9418 0.3446 0.7314; neighbours 4 O at 1.49–1.61 Å
Ru ×1 at 0.4982 0.4995 0.5004; neighbours 6 O at 1.98–2.11 Å
Ru ×1 at 0.9965 0.0008 0.9993; neighbours 6 O at 2.01–2.04 Å
O ×1 at 0.1461 0.8351 0.1621; neighbours 1 P at 1.49 Å, 1 Ru at 2.04 Å
O ×1 at 0.8441 0.1648 0.8381; neighbours 1 P at 1.49 Å, 1 Ru at 2.03 Å
O ×1 at 0.4874 0.7570 0.6293; neighbours 1 P at 1.51 Å, 1 Ru at 2.01 Å
O ×1 at 0.5061 0.2402 0.3732; neighbours 1 P at 1.51 Å, 1 Ru at 2.01 Å
O ×1 at 0.1799 0.5263 0.8407; neighbours 2 P at 1.61 Å, 1 Li at 2.13 Å
O ×1 at 0.8055 0.4773 0.1659; neighbours 2 P at 1.60–1.63 Å, 1 Li at 2.08 Å
O ×1 at 0.1960 0.9018 0.8145; neighbours 1 P at 1.51 Å, 1 Ru at 2.01 Å
O ×1 at 0.7966 0.1003 0.1834; neighbours 1 P at 1.50 Å, 1 Ru at 2.01 Å
O ×1 at 0.3044 0.5744 0.2996; neighbours 1 P at 1.52 Å, 1 Ru at 2.03 Å, 1 Li at 2.17 Å
O ×1 at 0.6908 0.4249 0.6937; neighbours 1 P at 1.51 Å, 1 Ru at 1.98 Å
O ×1 at 0.6121 0.7789 0.9391; neighbours 1 P at 1.53 Å, 1 Li at 1.94 Å, 1 Ru at 2.01 Å
O ×1 at 0.3750 0.2258 0.0660; neighbours 1 P at 1.53 Å, 1 Li at 1.97 Å, 1 Ru at 2.01 Å
O ×1 at 0.1017 0.2990 0.5795; neighbours 1 P at 1.54 Å, 1 Cu at 1.99 Å, 1 Ru at 2.09 Å
O ×1 at 0.9018 0.7029 0.4266; neighbours 1 P at 1.53 Å, 1 Cu at 1.99 Å, 1 Ru at 2.11 Å
Volume 251.9 Å³ per formula unit, formation energy -4214 kJ/mol

---

### LiCuRu2P4O14
Space group P1 (No. 1), 22 atoms in the conventional cell
Cell: a = 4.809 Å, b = 6.957 Å, c = 8.157 Å, α = 94.12 °, β = 95.14 °, γ = 106.73 °
Li ×1 at 0.8856 0.8772 0.6545; neighbours 4 O at 1.90–2.02 Å
Cu ×1 at 0.0704 0.0868 0.3935; neighbours 4 O at 1.95–2.25 Å
P ×1 at 0.3619 0.7222 0.8358; neighbours 4 O at 1.50–1.60 Å
P ×1 at 0.6265 0.2724 0.1799; neighbours 4 O at 1.50–1.60 Å
P ×1 at 0.0167 0.6641 0.2952; neighbours 4 O at 1.50–1.59 Å
P ×1 at 0.9695 0.3262 0.7259; neighbours 4 O at 1.50–1.59 Å
Ru ×1 at 0.4959 0.4966 0.5088; neighbours 6 O at 2.00–2.05 Å
Ru ×1 at 0.9931 0.9960 0.0081; neighbours 6 O at 2.00–2.10 Å
O ×1 at 0.0862 0.8652 0.2221; neighbours 1 P at 1.52 Å, 1 Cu at 2.03 Å, 1 Ru at 2.10 Å
O ×1 at 0.8938 0.1277 0.7993; neighbours 1 P at 1.51 Å, 1 Li at 2.02 Å, 1 Ru at 2.07 Å
O ×1 at 0.4804 0.7342 0.6686; neighbours 1 P at 1.52 Å, 1 Li at 1.93 Å, 1 Ru at 2.05 Å
O ×1 at 0.5255 0.2626 0.3511; neighbours 1 P at 1.52 Å, 1 Ru at 2.05 Å, 1 Cu at 2.25 Å
O ×1 at 0.2063 0.4891 0.8525; neighbours 2 P at 1.59 Å
O ×1 at 0.7838 0.5058 0.1633; neighbours 2 P at 1.59 Å
O ×1 at 0.1242 0.8272 0.8356; neighbours 1 P at 1.52 Å, 1 Li at 1.90 Å, 1 Ru at 2.03 Å
O ×1 at 0.8620 0.1661 0.1741; neighbours 1 P at 1.52 Å, 1 Ru at 2.00 Å, 1 Cu at 2.16 Å
O ×1 at 0.2795 0.5893 0.3231; neighbours 1 P at 1.50 Å, 1 Ru at 2.01 Å
O ×1 at 0.7106 0.4039 0.6942; neighbours 1 P at 1.50 Å, 1 Ru at 2.00 Å
O ×1 at 0.5923 0.7940 0.9818; neighbours 1 P at 1.50 Å, 1 Ru at 2.01 Å
O ×1 at 0.3904 0.2016 0.0366; neighbours 1 P at 1.50 Å, 1 Ru at 2.01 Å
O ×1 at 0.1195 0.3035 0.5683; neighbours 1 P at 1.55 Å, 1 Cu at 1.95 Å, 1 Ru at 2.04 Å
O ×1 at 0.8731 0.6863 0.4542; neighbours 1 P at 1.54 Å, 1 Li at 2.01 Å, 1 Ru at 2.02 Å
Volume 258.9 Å³ per formula unit, formation energy -4195 kJ/mol

---

### Li4Cu3SnP4O16
Space group P1 (No. 1), 28 atoms in the conventional cell
Cell: a = 4.784 Å, b = 6.054 Å, c = 10.447 Å, α = 88.56 °, β = 85.18 °, γ = 88.78 °
Li ×1 at 0.1085 0.7003 0.1329; neighbours 4 O at 1.89–2.09 Å
Li ×1 at 0.0350 0.2023 0.0147; neighbours 5 O at 2.03–2.34 Å
Li ×1 at 0.4968 0.2564 0.4730; neighbours 5 O at 2.00–2.19 Å
Li ×1 at 0.5001 0.7718 0.4841; neighbours 6 O at 2.01–2.42 Å
Cu ×1 at 0.0471 0.0256 0.2987; neighbours 5 O at 1.95–2.14 Å
Cu ×1 at 0.4599 0.9825 0.8195; neighbours 4 O at 2.01–2.45 Å
Cu ×1 at 0.6342 0.4641 0.1790; neighbours 2 O at 1.88 Å
Sn ×1 at 0.9702 0.5080 0.7064; neighbours 6 O at 2.01–2.12 Å
P ×1 at 0.0678 0.5167 0.4045; neighbours 4 O at 1.51–1.61 Å
P ×1 at 0.3726 0.4967 0.8822; neighbours 4 O at 1.50–1.57 Å
P ×1 at 0.5901 0.9883 0.1063; neighbours 4 O at 1.52–1.55 Å
P ×1 at 0.9247 0.0134 0.5841; neighbours 4 O at 1.50–1.57 Å
O ×1 at 0.2082 0.5229 0.5389; neighbours 1 P at 1.61 Å, 1 Sn at 2.01 Å, 2 Li at 2.11–2.19 Å
O ×1 at 0.1778 0.7192 0.3273; neighbours 1 P at 1.53 Å, 1 Cu at 1.97 Å, 2 Li at 2.09–2.37 Å
O ×1 at 0.2035 0.3139 0.3404; neighbours 1 P at 1.52 Å, 1 Cu at 1.99 Å, 1 Li at 2.07 Å
O ×1 at 0.2387 0.0083 0.5687; neighbours 1 P at 1.50 Å, 2 Li at 2.05–2.14 Å
O ×1 at 0.2648 0.9985 0.1266; neighbours 1 P at 1.55 Å, 2 Li at 1.97–2.05 Å, 1 Cu at 2.01 Å
O ×1 at 0.2431 0.6945 0.8067; neighbours 1 P at 1.56 Å, 1 Cu at 2.06 Å, 1 Sn at 2.10 Å
O ×1 at 0.2408 0.3037 0.8114; neighbours 1 P at 1.57 Å, 1 Sn at 2.12 Å, 1 Cu at 2.19 Å, 1 Li at 2.34 Å
O ×1 at 0.2706 0.4833 0.0220; neighbours 1 P at 1.50 Å, 2 Li at 1.89–2.07 Å
O ×1 at 0.6874 0.0468 0.9675; neighbours 1 P at 1.52 Å, 1 Cu at 2.01 Å, 1 Li at 2.03 Å
O ×1 at 0.7199 0.1589 0.1912; neighbours 1 P at 1.55 Å, 2 Cu at 1.89–2.14 Å, 1 Li at 2.29 Å
O ×1 at 0.7085 0.7650 0.1488; neighbours 1 P at 1.53 Å, 1 Cu at 1.88 Å, 1 Li at 1.94 Å
O ×1 at 0.6921 0.5007 0.8616; neighbours 1 P at 1.53 Å, 1 Sn at 2.01 Å
O ×1 at 0.7542 0.5144 0.4328; neighbours 1 P at 1.51 Å, 2 Li at 2.01 Å
O ×1 at 0.7986 0.2195 0.6569; neighbours 1 P at 1.56 Å, 1 Sn at 2.04 Å
O ×1 at 0.7933 0.8080 0.6596; neighbours 1 P at 1.57 Å, 1 Sn at 2.05 Å, 1 Li at 2.42 Å, 1 Cu at 2.45 Å
O ×1 at 0.7914 0.0164 0.4542; neighbours 1 P at 1.55 Å, 1 Cu at 1.95 Å, 2 Li at 2.00–2.06 Å
Volume 301.4 Å³ per formula unit, formation energy -5858 kJ/mol

---

### Li3Sr3Cu3P4O16
Space group Pc (No. 7), 58 atoms in the conventional cell
Cell: a = 9.045 Å, b = 4.795 Å, c = 18.207 Å, β = 113.82 °
Sr ×2 at 0.2034 0.7524 0.2337; neighbours 8 O at 2.55–2.92 Å
Sr ×2 at 0.8195 0.2905 0.2762; neighbours 8 O at 2.51–2.82 Å
Sr ×2 at 0.5063 0.2643 0.0068; neighbours 7 O at 2.40–2.93 Å
Li ×2 at 0.4569 0.8005 0.7103; neighbours 4 O at 1.81–2.35 Å
Li ×2 at 0.2126 0.2550 0.3993; neighbours 4 O at 1.83–2.05 Å
Li ×2 at 0.7970 0.7454 0.1060; neighbours 4 O at 1.89–2.08 Å
Cu ×2 at 0.7183 0.2726 0.8899; neighbours 3 O at 2.04–2.15 Å
Cu ×2 at 0.2209 0.8997 0.5780; neighbours 3 O at 2.01–2.04 Å
Cu ×2 at 0.9934 0.2784 0.4971; neighbours 3 O at 2.03–2.43 Å
P ×2 at 0.5483 0.2719 0.6558; neighbours 4 O at 1.53–1.55 Å
P ×2 at 0.9446 0.3102 0.1050; neighbours 4 O at 1.53–1.57 Å
P ×2 at 0.4641 0.7731 0.8483; neighbours 4 O at 1.52–1.56 Å
P ×2 at 0.0630 0.8281 0.3990; neighbours 4 O at 1.52–1.56 Å
O ×2 at 0.5738 0.1824 0.5809; neighbours 1 P at 1.53 Å, 1 Li at 1.91 Å, 2 Sr at 2.47–2.93 Å
O ×2 at 0.0850 0.4312 0.0851; neighbours 1 P at 1.57 Å, 2 Cu at 2.03 Å, 1 Sr at 2.92 Å
O ×2 at 0.6913 0.1786 0.7317; neighbours 1 P at 1.53 Å, 2 Sr at 2.51–2.78 Å
O ×2 at 0.5416 0.5935 0.6538; neighbours 1 P at 1.54 Å, 1 Li at 1.81 Å, 2 Sr at 2.65 Å
O ×2 at 0.9660 0.9958 0.1175; neighbours 1 P at 1.53 Å, 1 Li at 1.89 Å, 1 Sr at 2.60 Å
O ×2 at 0.6152 0.6489 0.8417; neighbours 1 P at 1.54 Å, 1 Cu at 2.06 Å, 1 Li at 2.35 Å, 1 Sr at 2.59 Å
O ×2 at 0.9479 0.4551 0.1813; neighbours 1 P at 1.54 Å, 1 Li at 2.04 Å, 2 Sr at 2.55 Å
O ×2 at 0.7848 0.3934 0.0366; neighbours 1 P at 1.53 Å, 1 Li at 2.08 Å, 1 Sr at 2.43 Å
O ×2 at 0.2241 0.9172 0.4672; neighbours 1 P at 1.54 Å, 1 Li at 2.02 Å, 1 Cu at 2.03 Å, 1 Sr at 2.51 Å
O ×2 at 0.0652 0.9605 0.3227; neighbours 1 P at 1.54 Å, 1 Li at 2.05 Å, 2 Sr at 2.58–2.61 Å
O ×2 at 0.3898 0.1488 0.6564; neighbours 1 P at 1.55 Å, 1 Li at 1.91 Å, 1 Cu at 2.01 Å, 1 Sr at 2.64 Å
O ×2 at 0.4884 0.0858 0.8685; neighbours 1 P at 1.54 Å, 1 Cu at 2.15 Å, 2 Sr at 2.60–2.86 Å
O ×2 at 0.3229 0.7452 0.7639; neighbours 1 P at 1.56 Å, 1 Li at 1.86 Å, 2 Sr at 2.59–2.61 Å
O ×2 at 0.0480 0.5121 0.3920; neighbours 1 P at 1.52 Å, 1 Li at 1.90 Å, 1 Cu at 2.43 Å, 1 Sr at 2.51 Å
O ×2 at 0.4119 0.6270 0.9081; neighbours 1 P at 1.52 Å, 1 Li at 1.83 Å, 1 Sr at 2.40 Å
O ×2 at 0.9221 0.9589 0.4162; neighbours 1 P at 1.56 Å, 2 Cu at 2.04 Å, 1 Sr at 2.82 Å
Volume 361.2 Å³ per formula unit, formation energy -7155 kJ/mol

---

### Li4Cu3TiP4O16
Space group P1 (No. 1), 28 atoms in the conventional cell
Cell: a = 4.673 Å, b = 6.043 Å, c = 10.033 Å, α = 91.32 °, β = 90.35 °, γ = 90.01 °
Li ×1 at 0.9974 0.9822 0.9927; neighbours 6 O at 2.02–2.37 Å
Li ×1 at 0.4987 0.0068 0.5082; neighbours 6 O at 2.04–2.21 Å
Li ×1 at 0.4988 0.5320 0.5051; neighbours 6 O at 2.00–2.26 Å
Li ×1 at 0.0087 0.5102 0.9982; neighbours 6 O at 2.04–2.28 Å
Ti ×1 at 0.0294 0.2574 0.2815; neighbours 6 O at 2.00–2.12 Å
Cu ×1 at 0.5559 0.7551 0.2124; neighbours 4 O at 2.08–2.20 Å
Cu ×1 at 0.9713 0.7584 0.7175; neighbours 6 O at 1.93–2.43 Å
Cu ×1 at 0.4629 0.2507 0.7800; neighbours 6 O at 1.92–2.47 Å
P ×1 at 0.9102 0.2765 0.5964; neighbours 4 O at 1.53–1.56 Å
P ×1 at 0.6016 0.2502 0.0917; neighbours 4 O at 1.52–1.55 Å
P ×1 at 0.4178 0.7381 0.9001; neighbours 4 O at 1.53–1.56 Å
P ×1 at 0.0649 0.7642 0.4118; neighbours 4 O at 1.51–1.56 Å
O ×1 at 0.7927 0.2587 0.4509; neighbours 1 P at 1.56 Å, 1 Ti at 2.03 Å, 2 Li at 2.14–2.21 Å
O ×1 at 0.7530 0.0587 0.1642; neighbours 1 P at 1.55 Å, 1 Ti at 2.10 Å, 1 Li at 2.11 Å, 1 Cu at 2.12 Å
O ×1 at 0.7548 0.4500 0.1609; neighbours 1 P at 1.55 Å, 1 Li at 2.06 Å, 1 Cu at 2.12 Å, 1 Ti at 2.12 Å
O ×1 at 0.7657 0.0861 0.6707; neighbours 1 P at 1.54 Å, 2 Cu at 2.04–2.26 Å, 1 Li at 2.09 Å
O ×1 at 0.7823 0.4931 0.6529; neighbours 1 P at 1.54 Å, 2 Cu at 1.93–2.47 Å, 1 Li at 2.00 Å
O ×1 at 0.7420 0.7654 0.4149; neighbours 1 P at 1.51 Å, 2 Li at 2.04–2.06 Å, 1 Cu at 2.20 Å
O ×1 at 0.7449 0.7464 0.8923; neighbours 1 P at 1.53 Å, 1 Cu at 2.06 Å, 2 Li at 2.09–2.18 Å
O ×1 at 0.6979 0.2383 0.9460; neighbours 1 P at 1.53 Å, 1 Cu at 1.99 Å, 2 Li at 2.14–2.24 Å
O ×1 at 0.3015 0.7615 0.0416; neighbours 1 P at 1.53 Å, 2 Li at 2.02–2.08 Å, 1 Cu at 2.08 Å
O ×1 at 0.2782 0.2543 0.1065; neighbours 1 P at 1.52 Å, 1 Ti at 2.11 Å, 2 Li at 2.28–2.37 Å
O ×1 at 0.2876 0.5197 0.8433; neighbours 1 P at 1.55 Å, 2 Cu at 1.92–2.43 Å, 1 Li at 2.04 Å
O ×1 at 0.2740 0.9261 0.8201; neighbours 1 P at 1.56 Å, 2 Cu at 2.01–2.20 Å, 1 Li at 2.19 Å
O ×1 at 0.2364 0.2667 0.6023; neighbours 1 P at 1.53 Å, 1 Cu at 2.07 Å, 2 Li at 2.19–2.26 Å
O ×1 at 0.1872 0.5504 0.3436; neighbours 1 P at 1.56 Å, 1 Ti at 2.00 Å, 1 Li at 2.18 Å
O ×1 at 0.1905 0.9684 0.3409; neighbours 1 P at 1.56 Å, 1 Ti at 2.00 Å, 1 Li at 2.21 Å
O ×1 at 0.2021 0.7717 0.5524; neighbours 1 P at 1.54 Å, 1 Cu at 1.99 Å, 2 Li at 2.04 Å
Volume 283.2 Å³ per formula unit, formation energy -6257 kJ/mol